Relaxed crystal structures (computed, ±0.05 eV/atom)

Dy3PbC
Space group Pm-3m (No. 221), 5 atoms in the conventional cell
Cell: a = 4.848 Å
Dy ×3 at 0.5000 0.0000 0.5000; neighbours 2 C at 2.42 Å, 8 Dy at 3.43 Å, 4 Pb at 3.43 Å
Pb ×1 at 0.0000 0.0000 0.0000; neighbours 12 Dy at 3.43 Å
C ×1 at 0.5000 0.5000 0.5000; neighbours 6 Dy at 2.42 Å
Volume 114.0 Å³ per formula unit, formation energy -0.739 eV/atom
Same arrangement of atoms: Ni3CdC, HgMn3N, Nd3AlC, CuNi3N

Dy12Re5C15
Space group P-62m (No. 189), 32 atoms in the conventional cell
Cell: a = 10.666 Å, c = 5.040 Å
Dy ×6 at 0.7293 0.1861 0.5000; neighbours 6 C at 2.33–2.90 Å, 3 Re at 3.09–3.21 Å, 9 Dy at 3.44–3.79 Å
Dy ×3 at 0.5752 0.5752 0.0000; neighbours 8 C at 2.55–2.79 Å, 4 Re at 3.18–3.85 Å, 11 Dy at 3.72–3.95 Å
Dy ×3 at 0.2047 0.2047 0.0000; neighbours 4 C at 2.50–2.52 Å, 4 Re at 3.19 Å, 9 Dy at 3.49–3.95 Å
Re ×3 at 0.8483 0.8483 0.5000; neighbours 3 C at 1.93–2.05 Å, 2 Re at 2.80 Å, 8 Dy at 3.09–3.85 Å
Re ×2 at 0.6667 0.3333 0.0000; neighbours 3 C at 1.90 Å, 9 Dy at 3.18–3.21 Å
C ×6 at 0.7234 0.1903 0.0000; neighbours 1 Re at 1.90 Å, 5 Dy at 2.50–2.79 Å
C ×3 at 0.6669 0.6669 0.5000; neighbours 1 C at 1.35 Å, 1 Re at 1.93 Å, 4 Dy at 2.50–2.70 Å
C ×3 at 0.5403 0.5403 0.5000; neighbours 1 C at 1.35 Å, 6 Dy at 2.55–2.90 Å
C ×3 at 0.2163 0.2163 0.5000; neighbours 2 Re at 2.05 Å, 4 Dy at 2.33–2.52 Å
Volume 496.5 Å³ per formula unit, formation energy -0.454 eV/atom
Same arrangement of atoms: Y12Mn5C15, La12Re5C15, Er12Mn5C15, Y12Re5C15

DyRe2SiC
Space group Cmcm (No. 63), 20 atoms in the conventional cell
Cell: a = 3.883 Å, b = 10.874 Å, c = 7.266 Å
Dy ×4 at 0.0000 0.4580 0.2500; neighbours 4 C at 2.70 Å, 3 Si at 3.02–3.10 Å, 10 Re at 3.30–3.39 Å, 4 Dy at 3.75–3.88 Å
Re ×8 at 0.0000 0.1735 0.0608; neighbours 1 C at 1.94 Å, 3 Si at 2.46 Å, 3 Re at 2.70–2.75 Å, 5 Dy at 3.30–3.39 Å
Si ×4 at 0.5000 0.2361 0.2500; neighbours 6 Re at 2.46 Å, 3 Dy at 3.02–3.10 Å
C ×4 at 0.5000 0.5000 0.0000; neighbours 2 Re at 1.94 Å, 4 Dy at 2.70 Å
Volume 76.7 Å³ per formula unit, formation energy -0.460 eV/atom

Dy2Re2Si2C
Space group C2/m (No. 12), 14 atoms in the conventional cell
Cell: a = 10.835 Å, b = 3.975 Å, c = 6.858 Å, β = 127.35 °
Dy ×4 at 0.5725 0.0000 0.2983; neighbours 2 C at 2.61 Å, 5 Si at 3.00–3.12 Å, 6 Re at 3.24–3.32 Å, 6 Dy at 3.38–3.97 Å
Re ×4 at 0.2085 0.0000 0.0929; neighbours 1 C at 1.94 Å, 3 Si at 2.44–2.46 Å, 2 Re at 2.79 Å, 6 Dy at 3.24–3.32 Å
Si ×4 at 0.6403 0.5000 0.6793; neighbours 3 Re at 2.44–2.46 Å, 1 Si at 2.49 Å, 5 Dy at 3.00–3.12 Å
C ×2 at 0.0000 0.0000 0.0000; neighbours 2 Re at 1.94 Å, 4 Dy at 2.61 Å
Volume 117.4 Å³ per formula unit, formation energy -0.648 eV/atom

DyRh3C
Space group Pm-3m (No. 221), 5 atoms in the conventional cell
Cell: a = 4.131 Å
Dy ×1 at 0.0000 0.0000 0.0000; neighbours 12 Rh at 2.92 Å, 6 Dy at 4.13 Å
Rh ×3 at 0.0000 0.5000 0.5000; neighbours 2 C at 2.07 Å, 8 Rh at 2.92 Å, 4 Dy at 2.92 Å
C ×1 at 0.5000 0.5000 0.5000; neighbours 6 Rh at 2.07 Å
Volume 70.5 Å³ per formula unit, formation energy -0.508 eV/atom
Same arrangement of atoms: Fe3TiN

DyRu3C
Space group Pm-3m (No. 221), 5 atoms in the conventional cell
Cell: a = 4.125 Å
Dy ×1 at 0.0000 0.0000 0.0000; neighbours 12 Ru at 2.92 Å, 6 Dy at 4.12 Å
Ru ×3 at 0.0000 0.5000 0.5000; neighbours 2 C at 2.06 Å, 8 Ru at 2.92 Å, 4 Dy at 2.92 Å
C ×1 at 0.5000 0.5000 0.5000; neighbours 6 Ru at 2.06 Å
Volume 70.2 Å³ per formula unit, formation energy -0.204 eV/atom
Same arrangement of atoms: HfRh3B